## Polymorphs of Li5Fe5O12 (computed, machine-learned potential, ±3 kcal/mol)

1) P1, 209.1 Å³ per formula unit, relative energy 9.7 kcal/mol
   Li: 6 O at 1.98–2.45 Å
   Fe: 6 O at 1.84–2.19 Å
   O: 2 to 3 Fe at 1.84–2.19 Å, 2 to 3 Li at 1.98–2.45 Å
2) P1, 204.1 Å³ per formula unit, relative energy 0.0 kcal/mol
   Li: 5 to 6 O at 1.95–2.44 Å
   Fe: 6 O at 1.73–2.50 Å
   O: 2 to 3 Fe at 1.73–2.50 Å, 1 to 4 Li at 1.95–2.44 Å
3) P1, 205.9 Å³ per formula unit, relative energy 2.4 kcal/mol
   Li: 6 O at 1.99–2.34 Å
   Fe: 6 O at 1.84–2.09 Å
   O: 2 to 3 Fe at 1.84–2.09 Å, 2 to 3 Li at 1.99–2.34 Å

---

## Polymorphs of LiFe8O16 (±4 kcal/mol)

a) Pm, 274.7 Å³ per formula unit, relative energy 0.0 kcal/mol; a = 9.652 Å, b = 2.863 Å, c = 9.947 Å, β = 91.3 °
   Li: 5 O at 2.03–2.25 Å
   Fe: 6 O at 1.78–2.13 Å
   O: 3 Fe at 1.78–2.13 Å, 0 to 2 Li at 2.03–2.25 Å
b) P2/m, 299.6 Å³ per formula unit, relative energy 25.7 kcal/mol; a = 9.993 Å, b = 2.763 Å, c = 10.860 Å, β = 91.9 °
   Li: 6 O at 1.90–2.07 Å
   Fe: 6 O at 1.82–2.28 Å
   O: 3 Fe at 1.82–2.28 Å, 0 to 2 Li at 1.90–2.07 Å

---

## Average voltages against Li, lowest structures at 0 K (±0.13 V)

composition without Li: FeSi2O7, FeSnO4, FeTiO4
step: Li3FeSi2O7 to Li4FeSi2O7, LiFeSnO4 to Li2FeSnO4, LiFeTiO4 to Li2FeTiO4
Li per unit of it: 3 to 4, 1 to 2, 1 to 2
voltage against Li metal (V): 2.89, 1.93, 2.17